Relaxed crystal structures (calculated, ±1.2 kcal/mol per atom)

Dy5Ni2Bi
Space group I4/mcm (No. 140), 32 atoms in the conventional cell
Cell: a = 7.655 Å, c = 13.231 Å
Dy ×4 at 0.0000 0.0000 0.5000; neighbours 4 Ni at 2.99 Å, 2 Bi at 3.31 Å, 8 Dy at 3.40 Å
Dy ×16 at 0.6561 0.1561 0.1350; neighbours 3 Ni at 2.84–2.91 Å, 2 Bi at 3.27 Å, 11 Dy at 3.38–4.09 Å
Ni ×8 at 0.6319 0.1319 0.5000; neighbours 8 Dy at 2.84–2.99 Å, 1 Ni at 2.86 Å
Bi ×4 at 0.5000 0.5000 0.2500; neighbours 10 Dy at 3.27–3.31 Å
Volume 193.8 Å³ per formula unit, formation energy -98 kcal/mol

DyBi12O20
Space group P1 (No. 1), 33 atoms in the conventional cell
Cell: a = 8.776 Å, b = 8.789 Å, c = 8.832 Å, α = 108.63 °, β = 109.57 °, γ = 109.57 °
Dy ×1 at 0.0098 0.9786 0.9831; neighbours 6 O at 2.18–2.59 Å
Bi ×1 at 0.8567 0.6840 0.1657; neighbours 5 O at 2.06–2.66 Å
Bi ×1 at 0.6942 0.8340 0.5256; neighbours 5 O at 2.06–2.80 Å
Bi ×1 at 0.3164 0.8117 0.1342; neighbours 5 O at 2.04–2.34 Å
Bi ×1 at 0.8301 0.4884 0.6679; neighbours 5 O at 2.08–2.74 Å
Bi ×1 at 0.8138 0.1266 0.2852; neighbours 4 O at 2.06–2.48 Å
Bi ×1 at 0.5033 0.3388 0.1959; neighbours 5 O at 2.05–2.59 Å
Bi ×1 at 0.5073 0.6911 0.8255; neighbours 5 O at 2.05–2.72 Å
Bi ×1 at 0.1677 0.4698 0.3052; neighbours 5 O at 2.07–2.83 Å
Bi ×1 at 0.1796 0.8446 0.6609; neighbours 5 O at 2.07–2.84 Å
Bi ×1 at 0.3363 0.1844 0.4992; neighbours 5 O at 2.06–2.75 Å
Bi ×1 at 0.6817 0.1731 0.8622; neighbours 5 O at 2.05–2.60 Å
Bi ×1 at 0.1498 0.3107 0.8190; neighbours 5 O at 2.06–2.63 Å
O ×1 at 0.9997 0.0000 0.6948; neighbours 3 Bi at 2.20–2.44 Å, 1 Dy at 2.59 Å
O ×1 at 0.6273 0.8832 0.2503; neighbours 3 Bi at 2.06–2.52 Å
O ×1 at 0.7664 0.3819 0.1132; neighbours 3 Bi at 2.05–2.59 Å
O ×1 at 0.7398 0.6275 0.3941; neighbours 3 Bi at 2.06–2.66 Å
O ×1 at 0.7374 0.7603 0.7487; neighbours 1 Dy at 2.18 Å, 3 Bi at 2.22–2.74 Å
O ×1 at 0.9730 0.9916 0.2207; neighbours 1 Dy at 2.20 Å, 3 Bi at 2.21–2.75 Å
O ×1 at 0.3349 0.6075 0.2214; neighbours 3 Bi at 2.07–2.80 Å
O ×1 at 0.0053 0.6928 0.0091; neighbours 3 Bi at 2.20–2.50 Å, 1 Dy at 2.58 Å
O ×1 at 0.3765 0.7390 0.6198; neighbours 3 Bi at 2.05–2.48 Å
O ×1 at 0.1117 0.7790 0.3833; neighbours 3 Bi at 2.06–2.83 Å
O ×1 at 0.8890 0.2684 0.6658; neighbours 2 Bi at 2.06–2.16 Å
O ×1 at 0.6315 0.2623 0.3753; neighbours 3 Bi at 2.05–2.48 Å
O ×1 at 0.3568 0.3628 0.3587; neighbours 3 Bi at 2.16–2.29 Å
O ×1 at 0.6207 0.3829 0.7274; neighbours 3 Bi at 2.08–2.60 Å
O ×1 at 0.2866 0.0125 0.0396; neighbours 1 Dy at 2.20 Å, 3 Bi at 2.23–2.84 Å
O ×1 at 0.0063 0.2355 0.0209; neighbours 1 Dy at 2.19 Å, 3 Bi at 2.22–2.63 Å
O ×1 at 0.2540 0.6384 0.8777; neighbours 3 Bi at 2.04–2.52 Å
O ×1 at 0.2266 0.3337 0.6095; neighbours 3 Bi at 2.06–2.72 Å
O ×1 at 0.3785 0.1091 0.7490; neighbours 3 Bi at 2.07–2.45 Å
O ×1 at 0.6314 0.9959 0.9915; neighbours 3 Bi at 2.17–2.23 Å
Volume 528.5 Å³ per formula unit, formation energy -1014 kcal/mol

Dy2BiO2
Space group I4/mmm (No. 139), 10 atoms in the conventional cell
Cell: a = 3.860 Å, c = 13.067 Å
Dy ×4 at 0.5000 0.5000 0.1652; neighbours 4 O at 2.23 Å
Bi ×2 at 0.0000 0.0000 0.0000
O ×4 at 0.0000 0.5000 0.2500; neighbours 4 Dy at 2.23 Å
Volume 97.3 Å³ per formula unit, formation energy -340 kcal/mol